Crystal structure (calculated, ±0.03 eV per atom)

Ca2Al2FeBSi4O16
Space group P-1 (No. 2), 52 atoms in the conventional cell
Cell: a = 7.168 Å, b = 8.944 Å, c = 8.964 Å, α = 87.97 °, β = 77.27 °, γ = 81.24 °
Ca ×2 at 0.2369 0.3831 0.6718; neighbours 8 O at 2.21–3.05 Å
Ca ×2 at 0.8267 0.0974 0.9076; neighbours 7 O at 2.20–3.05 Å
Al ×2 at 0.9446 0.2610 0.1862; neighbours 6 O at 1.78–2.00 Å
Al ×2 at 0.6589 0.4142 0.0577; neighbours 6 O at 1.80–1.97 Å
Fe ×2 at 0.2324 0.1242 0.3820; neighbours 6 O at 1.89–2.25 Å
Si ×2 at 0.7886 0.2280 0.5529; neighbours 4 O at 1.61–1.64 Å
Si ×2 at 0.7820 0.5191 0.7266; neighbours 4 O at 1.59–1.68 Å
Si ×2 at 0.2969 0.0115 0.7331; neighbours 4 O at 1.60–1.65 Å
Si ×2 at 0.3514 0.2357 0.9837; neighbours 4 O at 1.59–1.66 Å
B ×2 at 0.5344 0.2889 0.3704; neighbours 4 O at 1.41–1.54 Å
O ×2 at 0.9518 0.1880 0.3979; neighbours 1 Si at 1.62 Å, 1 Fe at 1.98 Å, 1 Al at 1.99 Å
O ×2 at 0.7682 0.0814 0.6607; neighbours 1 Si at 1.61 Å, 1 Fe at 1.89 Å, 1 Ca at 2.35 Å
O ×2 at 0.5754 0.2994 0.5230; neighbours 1 B at 1.47 Å, 1 Si at 1.64 Å, 1 Ca at 2.51 Å
O ×2 at 0.8634 0.3576 0.6376; neighbours 2 Si at 1.62 Å, 1 Ca at 2.81 Å
O ×2 at 0.9784 0.5674 0.7483; neighbours 1 Si at 1.59 Å, 1 Al at 1.86 Å, 1 Ca at 2.28 Å
O ×2 at 0.6800 0.6454 0.6142; neighbours 1 B at 1.54 Å, 1 Si at 1.68 Å, 1 Fe at 2.25 Å, 1 Ca at 2.51 Å
O ×2 at 0.6138 0.4953 0.8699; neighbours 1 Si at 1.59 Å, 2 Al at 1.88–1.97 Å
O ×2 at 0.4742 0.8758 0.6613; neighbours 1 B at 1.52 Å, 1 Si at 1.65 Å, 1 Fe at 2.05 Å
O ×2 at 0.1205 0.9386 0.8356; neighbours 1 Si at 1.60 Å, 1 Al at 1.94 Å, 2 Ca at 2.33–2.42 Å
O ×2 at 0.2309 0.1232 0.6014; neighbours 1 Si at 1.62 Å, 1 Fe at 1.96 Å, 1 Ca at 2.44 Å
O ×2 at 0.3746 0.1074 0.8503; neighbours 2 Si at 1.62–1.65 Å, 2 Ca at 3.05 Å
O ×2 at 0.5568 0.2367 0.0231; neighbours 1 Si at 1.59 Å, 1 Al at 1.91 Å, 1 Ca at 2.20 Å
O ×2 at 0.2811 0.3927 0.9075; neighbours 1 Si at 1.60 Å, 1 Al at 1.89 Å, 1 Ca at 2.21 Å
O ×2 at 0.2099 0.1735 0.1385; neighbours 1 Si at 1.66 Å, 1 Al at 1.90 Å, 1 Fe at 2.25 Å, 1 Ca at 2.53 Å
O ×2 at 0.6708 0.3569 0.2623; neighbours 1 B at 1.41 Å, 2 Al at 1.90–2.00 Å, 1 Ca at 2.63 Å
O ×2 at 0.8989 0.3094 0.0015; neighbours 2 Al at 1.78–1.80 Å, 1 Ca at 2.28 Å
Volume 277.0 Å³ per formula unit, formation energy −80.87 eV per formula unit